# Crystal structure (computed, ±3 kJ/mol per atom)

Na4ScZrSi2PO12
Space group Cc (No. 9), 84 atoms in the conventional cell
Cell: a = 15.421 Å, b = 9.122 Å, c = 9.031 Å, β = 124.57 °
Na ×4 at 0.1763 0.9243 0.6145; neighbours 8 O at 2.44–3.02 Å
Na ×4 at 0.0254 0.3803 0.2335; neighbours 7 O at 2.37–2.99 Å
Na ×4 at 0.3172 0.4459 0.8895; neighbours 7 O at 2.43–2.94 Å
Na ×4 at 0.2598 0.2470 0.5122; neighbours 6 O at 2.38–2.54 Å
Zr ×4 at 0.1041 0.2516 0.6508; neighbours 6 O at 2.02–2.19 Å
Sc ×4 at 0.3933 0.2547 0.3468; neighbours 6 O at 2.01–2.22 Å
Si ×4 at 0.9983 0.0495 0.2505; neighbours 4 O at 1.61–1.64 Å
Si ×4 at 0.1489 0.5987 0.5428; neighbours 4 O at 1.61–1.64 Å
P ×4 at 0.3464 0.0988 0.9602; neighbours 4 O at 1.52–1.55 Å
O ×4 at 0.3266 0.1357 0.1025; neighbours 1 P at 1.52 Å, 1 Sc at 2.13 Å, 1 Na at 2.44 Å
O ×4 at 0.4245 0.4487 0.2821; neighbours 1 Si at 1.61 Å, 1 Sc at 2.01 Å, 2 Na at 2.53–2.94 Å
O ×4 at 0.5351 0.1575 0.4831; neighbours 1 Si at 1.61 Å, 1 Sc at 2.01 Å, 2 Na at 2.37–3.02 Å
O ×4 at 0.1632 0.3677 0.8800; neighbours 1 Si at 1.64 Å, 1 Zr at 2.02 Å, 2 Na at 2.43–2.89 Å
O ×4 at 0.0704 0.0577 0.7152; neighbours 1 Si at 1.64 Å, 1 Zr at 2.02 Å, 2 Na at 2.58–3.00 Å
O ×4 at 0.9557 0.3416 0.5205; neighbours 1 P at 1.55 Å, 1 Zr at 2.06 Å, 1 Na at 2.99 Å
O ×4 at 0.2359 0.3233 0.2316; neighbours 1 Si at 1.62 Å, 1 Sc at 2.12 Å, 3 Na at 2.44 Å
O ×4 at 0.4231 0.3423 0.5840; neighbours 1 Si at 1.61 Å, 1 Sc at 2.08 Å, 3 Na at 2.38–2.50 Å
O ×4 at 0.3402 0.0665 0.4329; neighbours 1 P at 1.52 Å, 1 Sc at 2.22 Å, 3 Na at 2.40–2.64 Å
O ×4 at 0.2659 0.1748 0.7793; neighbours 1 P at 1.55 Å, 1 Zr at 2.19 Å, 3 Na at 2.45–2.65 Å
O ×4 at 0.0829 0.1483 0.4251; neighbours 1 Si at 1.63 Å, 1 Zr at 2.10 Å, 3 Na at 2.53–2.55 Å
O ×4 at 0.1569 0.4202 0.5628; neighbours 1 Si at 1.63 Å, 1 Zr at 2.10 Å, 3 Na at 2.46–2.57 Å
Volume 261.5 Å³ per formula unit, formation energy -6153 kJ/mol

* * *

CuCe2BiS5
Space group Pnma (No. 62), 36 atoms in the conventional cell
Cell: a = 11.904 Å, b = 3.937 Å, c = 16.823 Å
Ce ×4 at 0.0390 0.2500 0.1744; neighbours 8 S at 2.91–3.44 Å
Ce ×4 at 0.3755 0.2500 0.0976; neighbours 8 S at 2.92–3.10 Å
Cu ×4 at 0.4095 0.2500 0.4963; neighbours 4 S at 2.28–2.48 Å
Bi ×4 at 0.2991 0.2500 0.8630; neighbours 6 S at 2.69–2.91 Å
S ×4 at 0.0103 0.2500 0.7020; neighbours 1 Bi at 2.74 Å, 4 Ce at 2.92–2.97 Å
S ×4 at 0.0822 0.2500 0.9213; neighbours 3 Cu at 2.34–2.48 Å, 1 Bi at 2.76 Å, 2 Ce at 2.92 Å
S ×4 at 0.1042 0.2500 0.4700; neighbours 2 Bi at 2.91 Å, 3 Ce at 2.92–2.95 Å
S ×4 at 0.2638 0.2500 0.2638; neighbours 2 Bi at 2.69 Å, 3 Ce at 3.07–3.44 Å
S ×4 at 0.3057 0.2500 0.6104; neighbours 1 Cu at 2.28 Å, 4 Ce at 2.91–2.93 Å
Volume 197.1 Å³ per formula unit, formation energy -1328 kJ/mol